## Polymorphs of Ba2PdH2S10O34 (computed, machine-learned potential, ±7 meV/atom)

a) P-1, 655.3 Å³ per formula unit, relative energy 0 meV/atom; a = 8.823 Å, b = 9.259 Å, c = 9.375 Å, α = 60.5 °, β = 80.0 °, γ = 87.7 °
   Ba: 10 O at 2.70–3.21 Å
   H: 1 O at 1.00 Å
   Pd: 4 O at 2.00–2.02 Å
   S: 4 O at 1.41–1.71 Å
   O: 1 to 2 S at 1.41–1.71 Å, 0 to 1 Ba at 2.70–3.21 Å, 0 to 1 Pd at 2.00–2.02 Å, 0 to 1 H at 1.00 Å

b) P1, 760.3 Å³ per formula unit, relative energy 318 meV/atom; a = 8.673 Å, b = 9.598 Å, c = 10.020 Å, α = 84.0 °, β = 67.1 °, γ = 82.5 °
   Ba: 9 to 10 O at 2.61–3.33 Å
   H: 1 O at 0.97 Å
   Pd: 4 O at 1.96–2.11 Å
   S: 2 to 4 O at 1.41–1.95 Å
   O: 0 to 2 S at 1.41–1.95 Å, 0 to 2 Ba at 2.61–3.33 Å, 0 to 1 O at 1.45–1.47 Å, 0 to 1 Pd at 1.96–2.11 Å, 0 to 1 H at 0.97 Å